Relaxed crystal structures (computed, from a machine-learned potential, ±5 kJ/mol per atom)

Co11CuO16
Space group P2/m (No. 10), 28 atoms in the conventional cell
Cell: a = 5.715 Å, b = 5.696 Å, c = 8.064 Å, β = 90.28 °
Co ×2 at 0.2486 0.0000 0.8759
Co ×4 at 0.7471 0.2506 0.7515
Co ×2 at 0.2498 0.5000 0.6250
Co ×1 at 0.5000 0.0000 0.5000
Co ×1 at 0.5000 0.5000 0.0000
Co ×1 at 0.0000 0.5000 0.0000
Cu ×1 at 0.0000 0.0000 0.5000
O ×2 at 0.9707 0.5000 0.7639
O ×2 at 0.5259 0.5000 0.7652
O ×2 at 0.5250 0.0000 0.7370
O ×2 at 0.9668 0.0000 0.7453
O ×4 at 0.7405 0.2288 0.5163
O ×4 at 0.2506 0.2788 0.0130
Volume 262.5 Å³ per formula unit, formation energy −3499 kJ/mol

Li2MnF4
Space group P2_1/c (No. 14), 14 atoms in the conventional cell
Cell: a = 5.851 Å, b = 5.236 Å, c = 5.352 Å, β = 114.20 °
Li ×4 at 0.8540 0.4665 0.1294
Mn ×2 at 0.5000 0.5000 0.5000
F ×4 at 0.6345 0.8415 0.7264
F ×4 at 0.1517 0.6464 0.2207
Volume 74.8 Å³ per formula unit, formation energy −2082 kJ/mol

Li5Fe3Sb2O10
Space group P1 (No. 1), 20 atoms in the conventional cell
Cell: a = 5.136 Å, b = 5.285 Å, c = 8.106 Å, α = 72.71 °, β = 73.43 °, γ = 80.18 °
Li ×1 at 0.4847 0.7435 0.4136
Li ×1 at 0.5193 0.6055 0.7829
Li ×1 at 0.9686 0.4877 0.5154
Li ×1 at 0.5049 0.4365 0.1860
Li ×1 at 0.4951 0.2114 0.5992
Fe ×1 at 0.4981 0.0156 0.9959
Fe ×1 at 0.0118 0.3051 0.8932
Fe ×1 at 0.0013 0.6959 0.1074
Sb ×1 at 0.0064 0.8924 0.7025
Sb ×1 at 0.9834 0.1048 0.3005
O ×1 at 0.2461 0.9510 0.8397
O ×1 at 0.7783 0.6803 0.9310
O ×1 at 0.7648 0.8315 0.5703
O ×1 at 0.2565 0.7793 0.2309
O ×1 at 0.2344 0.5598 0.6695
O ×1 at 0.7594 0.4523 0.3400
O ×1 at 0.7662 0.2159 0.7452
O ×1 at 0.2223 0.1138 0.4750
O ×1 at 0.2319 0.3310 0.0847
O ×1 at 0.7665 0.0864 0.1170
Volume 200.5 Å³ per formula unit, formation energy −3436 kJ/mol

Er5Ge3
Space group P6_3/mcm (No. 193), 16 atoms in the conventional cell
Cell: a = 8.341 Å, c = 6.259 Å
Er ×6 at 0.0000 0.7570 0.7500
Er ×4 at 0.3333 0.6667 0.5000
Ge ×6 at 0.3946 0.0000 0.7500
Volume 188.6 Å³ per formula unit, formation energy −699 kJ/mol

TcI4
Space group Pbca (No. 61), 40 atoms in the conventional cell
Cell: a = 6.780 Å, b = 12.968 Å, c = 15.798 Å
Tc ×8 at 0.5918 0.3694 0.8212
I ×8 at 0.4219 0.2510 0.6916
I ×8 at 0.2624 0.4880 0.8086
I ×8 at 0.4374 0.2466 0.9346
I ×8 at 0.7445 0.4941 0.9340
Volume 173.6 Å³ per formula unit, formation energy −58 kJ/mol

KBe2B3O7
Space group P2_1 (No. 4), 78 atoms in the conventional cell
Cell: a = 7.440 Å, b = 13.237 Å, c = 9.327 Å, β = 111.62 °
K ×2 at 0.8657 0.4414 0.2653
K ×2 at 0.8796 0.0893 0.2646
K ×2 at 0.5010 0.5168 0.5057
Be ×2 at 0.4757 0.6037 0.0874
Be ×2 at 0.5291 0.4371 0.9238
Be ×2 at 0.8949 0.4364 0.9141
Be ×2 at 0.0984 0.6041 0.0753
Be ×2 at 0.9003 0.7721 0.9096
Be ×2 at 0.5262 0.7687 0.9107
B ×2 at 0.7354 0.6041 0.9637
B ×2 at 0.7344 0.2710 0.9719
B ×2 at 0.2681 0.4351 0.0408
B ×2 at 0.8488 0.3562 0.6510
B ×2 at 0.6943 0.2610 0.4130
B ×2 at 0.8624 0.1767 0.6589
B ×2 at 0.8163 0.7723 0.5883
B ×2 at 0.6496 0.6781 0.3532
B ×2 at 0.6533 0.8589 0.3442
O ×2 at 0.4215 0.4873 0.0290
O ×2 at 0.5877 0.6551 0.9844
O ×2 at 0.7206 0.8340 0.9294
O ×2 at 0.8946 0.6537 0.9593
O ×2 at 0.1008 0.4876 0.0161
O ×2 at 0.7282 0.5005 0.9520
O ×2 at 0.8964 0.3223 0.9783
O ×2 at 0.5908 0.3243 0.9963
O ×2 at 0.7271 0.1675 0.9541
O ×2 at 0.6165 0.2564 0.2628
O ×2 at 0.7332 0.3532 0.4930
O ×2 at 0.7486 0.1723 0.5010
O ×2 at 0.8554 0.4394 0.7321
O ×2 at 0.9475 0.2687 0.7146
O ×2 at 0.8800 0.0962 0.7476
O ×2 at 0.9051 0.7762 0.7387
O ×2 at 0.7778 0.8614 0.4993
O ×2 at 0.7709 0.6796 0.5090
O ×2 at 0.6121 0.9407 0.2561
O ×2 at 0.5633 0.7681 0.2913
O ×2 at 0.6081 0.5942 0.2699
Volume 142.3 Å³ per formula unit, formation energy −3556 kJ/mol

BaCeInSbO6
Space group P1 (No. 1), 40 atoms in the conventional cell
Cell: a = 7.967 Å, b = 8.652 Å, c = 9.677 Å, α = 88.71 °, β = 89.99 °, γ = 89.75 °
Ba ×1 at 0.9629 0.0075 0.9156
Ba ×1 at 0.4959 0.4846 0.4323
Ba ×1 at 0.5111 0.0251 0.5449
Ba ×1 at 0.9824 0.5131 0.0397
Ce ×1 at 0.7547 0.3108 0.7303
Ce ×1 at 0.2504 0.2206 0.2323
Ce ×1 at 0.2466 0.7216 0.7300
Ce ×1 at 0.7295 0.7911 0.2645
In ×1 at 0.9964 0.4909 0.4476
In ×1 at 0.4737 0.5626 0.0206
In ×1 at 0.5064 0.9922 0.9733
In ×1 at 0.0305 0.0732 0.5140
Sb ×1 at 0.2343 0.7697 0.3046
Sb ×1 at 0.7290 0.7050 0.7418
Sb ×1 at 0.7536 0.2099 0.2437
Sb ×1 at 0.2682 0.2682 0.8120
O ×1 at 0.9660 0.6653 0.2937
O ×1 at 0.0328 0.7192 0.8465
O ×1 at 0.9987 0.2285 0.1636
O ×1 at 0.0251 0.3006 0.8368
O ×1 at 0.4043 0.7832 0.9289
O ×1 at 0.2963 0.1373 0.9992
O ×1 at 0.7167 0.9130 0.0781
O ×1 at 0.6501 0.1553 0.8816
O ×1 at 0.1842 0.9805 0.3606
O ×1 at 0.8126 0.0226 0.3608
O ×1 at 0.1987 0.9545 0.6641
O ×1 at 0.8420 0.0885 0.6516
O ×1 at 0.4819 0.7997 0.3557
O ×1 at 0.5114 0.7056 0.6456
O ×1 at 0.4890 0.1902 0.3209
O ×1 at 0.5322 0.3096 0.6354
O ×1 at 0.2023 0.6497 0.4854
O ×1 at 0.1477 0.2911 0.4558
O ×1 at 0.8320 0.5580 0.6108
O ×1 at 0.7950 0.3474 0.3979
O ×1 at 0.3031 0.4580 0.1687
O ×1 at 0.6562 0.5833 0.1690
O ×1 at 0.3076 0.4799 0.8678
O ×1 at 0.6884 0.5325 0.8743
Volume 166.7 Å³ per formula unit, formation energy −2375 kJ/mol

LiTm2Os
Space group Fm-3m (No. 225), 16 atoms in the conventional cell
Cell: a = 6.801 Å
Li ×4 at 0.5000 0.0000 0.5000
Tm ×8 at 0.7500 0.7500 0.7500
Os ×4 at 0.5000 0.5000 0.5000
Volume 78.6 Å³ per formula unit, formation energy −84 kJ/mol

Relaxed crystal structures (±1.2 kcal/mol per atom)

### Li4TaN3
Space group Ibca (No. 73), 64 atoms in the conventional cell
Cell: a = 4.878 Å, b = 9.673 Å, c = 14.079 Å
Li ×16 at 0.0241 0.9647 0.4147
Li ×8 at 0.5000 0.7500 0.2252
Li ×8 at 0.4080 0.0000 0.7500
Ta ×8 at 0.0000 0.2500 0.9191
N ×8 at 0.2500 0.3666 0.0000
N ×16 at 0.1825 0.1246 0.8364
Volume 83.0 Å³ per formula unit, formation energy -177 kcal/mol

---

### Pr2AgIn
Space group P4/mmm (No. 123), 4 atoms in the conventional cell
Cell: a = 3.637 Å, c = 8.100 Å
Pr ×2 at 0.0000 0.0000 0.2401
In ×1 at 0.5000 0.5000 0.5000
Ag ×1 at 0.5000 0.5000 0.0000
Volume 107.1 Å³ per formula unit, formation energy -41 kcal/mol

---

### RbSbSe2
Space group P-1 (No. 2), 16 atoms in the conventional cell
Cell: a = 6.556 Å, b = 6.638 Å, c = 12.575 Å, α = 100.87 °, β = 99.27 °, γ = 104.13 °
Rb ×2 at 0.6714 0.4375 0.8469
Rb ×2 at 0.2857 0.1052 0.4205
Sb ×2 at 0.1981 0.5853 0.6531
Sb ×2 at 0.7770 0.9844 0.0846
Se ×2 at 0.2471 0.9879 0.6817
Se ×2 at 0.7855 0.3813 0.1229
Se ×2 at 0.7940 0.4236 0.5924
Se ×2 at 0.8210 0.9815 0.8655
Volume 127.2 Å³ per formula unit, formation energy -73 kcal/mol